# Crystal structures (calculated, machine-learned potential, ±0.7 kcal/mol per atom)

### K2Na2MgSm2Nb2O10
Space group P1 (No. 1), 19 atoms in the conventional cell
Cell: a = 5.648 Å, b = 5.671 Å, c = 10.107 Å, α = 79.17 °, β = 81.34 °, γ = 83.61 °
K ×1 at 0.6147 0.6414 0.9525
K ×1 at 0.2078 0.1763 0.9433
Na ×1 at 0.7546 0.0053 0.1488
Na ×1 at 0.1956 0.7306 0.7407
Sm ×1 at 0.2811 0.2950 0.5394
Sm ×1 at 0.7386 0.7766 0.5266
Mg ×1 at 0.8614 0.4058 0.2908
Nb ×1 at 0.2766 0.8319 0.3213
Nb ×1 at 0.7382 0.2126 0.7276
O ×1 at 0.7318 0.1284 0.9105
O ×1 at 0.9613 0.4667 0.6829
O ×1 at 0.4512 0.0214 0.4043
O ×1 at 0.4959 0.4724 0.6766
O ×1 at 0.5046 0.0019 0.6890
O ×1 at 0.9759 0.0216 0.6268
O ×1 at 0.9817 0.0455 0.3390
O ×1 at 0.5414 0.5642 0.3882
O ×1 at 0.3792 0.8835 0.1432
O ×1 at 0.0584 0.5686 0.3937
Volume 313.2 Å³ per formula unit, formation energy -1171 kcal/mol

---

### K2Na2MgSm2Nb2O10
Space group P1 (No. 1), 19 atoms in the conventional cell
Cell: a = 5.761 Å, b = 5.824 Å, c = 8.430 Å, α = 90.00 °, β = 87.79 °, γ = 84.97 °
K ×1 at 0.2453 0.5893 0.9036
K ×1 at 0.7728 0.2660 0.0292
Na ×1 at 0.2276 0.1555 0.7778
Na ×1 at 0.8872 0.7849 0.2419
Sm ×1 at 0.7484 0.2312 0.5185
Sm ×1 at 0.3039 0.7829 0.4797
Mg ×1 at 0.4442 0.8988 0.1200
Nb ×1 at 0.7531 0.7172 0.7458
Nb ×1 at 0.2340 0.3200 0.2805
O ×1 at 0.2857 0.1829 0.0511
O ×1 at 0.0086 0.5080 0.4165
O ×1 at 0.5404 0.9733 0.6584
O ×1 at 0.3112 0.6259 0.2022
O ×1 at 0.5379 0.0374 0.3132
O ×1 at 0.0587 0.0652 0.3634
O ×1 at 0.0093 0.8818 0.6807
O ×1 at 0.5211 0.5387 0.6448
O ×1 at 0.6923 0.7690 0.9665
O ×1 at 0.9185 0.4220 0.7545
Volume 281.5 Å³ per formula unit, formation energy -1161 kcal/mol

---

### K2Na2MgSm2Nb2O10
Space group Cm (No. 8), 38 atoms in the conventional cell
Cell: a = 8.020 Å, b = 8.440 Å, c = 8.390 Å, β = 90.56 °
K ×4 at 0.0495 0.6967 0.9550
Na ×2 at 0.7837 0.5000 0.2629
Na ×2 at 0.7550 0.0000 0.7307
Sm ×4 at 0.4910 0.7246 0.4870
Mg ×2 at 0.5051 0.5000 0.0890
Nb ×2 at 0.7086 0.0000 0.2859
Nb ×2 at 0.7473 0.5000 0.7384
O ×2 at 0.7011 0.5000 0.9624
O ×2 at 0.9778 0.5000 0.7413
O ×2 at 0.9943 0.0000 0.3102
O ×4 at 0.7464 0.7166 0.6588
O ×2 at 0.5134 0.5000 0.6488
O ×4 at 0.7318 0.2281 0.3223
O ×2 at 0.7829 0.0000 0.0355
O ×2 at 0.5087 0.0000 0.4109
Volume 284.0 Å³ per formula unit, formation energy -1142 kcal/mol

---

### KNaMg30O31
Space group Pmm2 (No. 25), 63 atoms in the conventional cell
Cell: a = 8.482 Å, b = 8.512 Å, c = 8.466 Å
K ×1 at 0.0000 0.5000 0.0048
Na ×1 at 0.5000 0.0000 0.0030
Mg ×1 at 0.5000 0.5000 0.0213
Mg ×1 at 0.0000 0.0000 0.0017
Mg ×1 at 0.0000 0.5000 0.5005
Mg ×1 at 0.5000 0.5000 0.4798
Mg ×1 at 0.0000 0.0000 0.4987
Mg ×1 at 0.5000 0.0000 0.4989
Mg ×4 at 0.7477 0.2463 0.9982
Mg ×4 at 0.7494 0.2493 0.5010
Mg ×2 at 0.7718 0.5000 0.7505
Mg ×2 at 0.7529 0.0000 0.7517
Mg ×2 at 0.7519 0.5000 0.2518
Mg ×2 at 0.7499 0.0000 0.2475
Mg ×2 at 0.0000 0.2437 0.7499
Mg ×2 at 0.5000 0.2261 0.7547
Mg ×2 at 0.0000 0.2467 0.2508
Mg ×2 at 0.5000 0.2451 0.2464
O ×1 at 0.0000 0.5000 0.7273
O ×1 at 0.0000 0.0000 0.7426
O ×1 at 0.5000 0.0000 0.7360
O ×1 at 0.0000 0.5000 0.2761
O ×1 at 0.5000 0.5000 0.2524
O ×1 at 0.0000 0.0000 0.2563
O ×1 at 0.5000 0.0000 0.2646
O ×4 at 0.7457 0.2536 0.7488
O ×4 at 0.7485 0.2530 0.2499
O ×2 at 0.7240 0.5000 0.9857
O ×2 at 0.7583 0.0000 0.9986
O ×2 at 0.7393 0.5000 0.5079
O ×2 at 0.7494 0.0000 0.5006
O ×2 at 0.0000 0.2285 0.9978
O ×2 at 0.5000 0.2621 0.9942
O ×2 at 0.0000 0.2478 0.5015
O ×2 at 0.5000 0.2580 0.5075
Volume 611.2 Å³ per formula unit, formation energy -4275 kcal/mol

---

### KNaMg6O7
Space group P4mm (No. 99), 15 atoms in the conventional cell
Cell: a = 4.544 Å, c = 8.131 Å
K ×1 at 0.5000 0.5000 0.0412; neighbours 5 O at 2.29–2.32 Å
Na ×1 at 0.5000 0.5000 0.5036; neighbours 5 O at 2.05–2.28 Å
Mg ×1 at 0.0000 0.0000 0.9923; neighbours 6 O at 2.01–2.28 Å
Mg ×1 at 0.0000 0.0000 0.4972; neighbours 6 O at 2.01–2.28 Å
Mg ×2 at 0.5000 0.0000 0.2459; neighbours 4 O at 1.89–2.27 Å
Mg ×2 at 0.5000 0.0000 0.7518; neighbours 6 O at 2.09–2.27 Å
O ×1 at 0.5000 0.5000 0.7554; neighbours 1 Na at 2.05 Å, 4 Mg at 2.27 Å, 1 K at 2.32 Å
O ×1 at 0.0000 0.0000 0.2443; neighbours 6 Mg at 2.05–2.27 Å
O ×1 at 0.0000 0.0000 0.7449; neighbours 6 Mg at 2.01–2.27 Å
O ×2 at 0.5000 0.0000 0.0094; neighbours 4 Mg at 1.92–2.28 Å, 2 K at 2.29 Å
O ×2 at 0.5000 0.0000 0.4784; neighbours 4 Mg at 1.89–2.28 Å, 2 Na at 2.28 Å
Volume 167.9 Å³ per formula unit, formation energy -793 kcal/mol

---

### KNaMg14O15
Space group Pmm2 (No. 25), 31 atoms in the conventional cell
Cell: a = 4.331 Å, b = 8.643 Å, c = 8.347 Å
K ×1 at 0.0000 0.5000 0.9324; neighbours 9 O at 2.23–3.33 Å
Na ×1 at 0.0000 0.0000 0.4987; neighbours 6 O at 2.13–2.39 Å
Mg ×1 at 0.0000 0.0000 0.0078; neighbours 6 O at 1.97–2.17 Å
Mg ×1 at 0.0000 0.5000 0.4755; neighbours 5 O at 1.90–2.19 Å
Mg ×2 at 0.5000 0.7538 0.0055; neighbours 6 O at 2.08–2.19 Å
Mg ×2 at 0.5000 0.7505 0.5033; neighbours 6 O at 2.07–2.18 Å
Mg ×1 at 0.5000 0.5000 0.7482; neighbours 4 O at 1.97–2.07 Å
Mg ×1 at 0.5000 0.0000 0.7521; neighbours 6 O at 2.02–2.27 Å
Mg ×1 at 0.5000 0.5000 0.2365; neighbours 6 O at 2.00–2.30 Å
Mg ×1 at 0.5000 0.0000 0.2581; neighbours 6 O at 2.10–2.18 Å
Mg ×2 at 0.0000 0.7818 0.7531; neighbours 5 O at 1.89–2.20 Å
Mg ×2 at 0.0000 0.7496 0.2437; neighbours 6 O at 2.07–2.33 Å
O ×1 at 0.0000 0.0000 0.7623; neighbours 5 Mg at 1.89–2.17 Å, 1 Na at 2.20 Å
O ×1 at 0.0000 0.5000 0.2482; neighbours 5 Mg at 1.90–2.17 Å, 1 K at 2.64 Å
O ×1 at 0.0000 0.0000 0.2440; neighbours 5 Mg at 1.97–2.17 Å, 1 Na at 2.13 Å
O ×2 at 0.5000 0.7379 0.7556; neighbours 6 Mg at 2.06–2.27 Å, 2 K at 3.33 Å
O ×2 at 0.5000 0.7483 0.2548; neighbours 6 Mg at 2.07–2.18 Å
O ×1 at 0.5000 0.5000 0.9963; neighbours 4 Mg at 2.00–2.19 Å, 2 K at 2.23 Å
O ×1 at 0.5000 0.0000 0.9997; neighbours 6 Mg at 2.07–2.17 Å
O ×1 at 0.5000 0.5000 0.5118; neighbours 6 Mg at 1.97–2.30 Å
O ×1 at 0.5000 0.0000 0.5096; neighbours 4 Mg at 2.02–2.16 Å, 2 Na at 2.17 Å
O ×2 at 0.0000 0.7686 0.9970; neighbours 5 Mg at 2.00–2.17 Å, 1 K at 2.38 Å
O ×2 at 0.0000 0.7239 0.5214; neighbours 5 Mg at 1.97–2.33 Å, 1 Na at 2.39 Å
Volume 312.5 Å³ per formula unit, formation energy -1965 kcal/mol

---

### K3NaMgRu2O8
Space group P1 (No. 1), 15 atoms in the conventional cell
Cell: a = 5.667 Å, b = 5.744 Å, c = 7.674 Å, α = 111.94 °, β = 94.27 °, γ = 90.16 °
K ×1 at 0.3531 0.2368 0.4739; neighbours 9 O at 2.70–3.24 Å
K ×1 at 0.8532 0.0585 0.1168; neighbours 9 O at 2.65–3.29 Å
K ×1 at 0.7143 0.7662 0.5312; neighbours 9 O at 2.68–3.43 Å
Na ×1 at 0.3585 0.9292 0.8628; neighbours 6 O at 2.41–3.02 Å
Mg ×1 at 0.5179 0.5005 0.0018; neighbours 6 O at 2.02–2.26 Å
Ru ×1 at 0.8815 0.3691 0.7370; neighbours 4 O at 1.75–1.90 Å
Ru ×1 at 0.1643 0.6361 0.2725; neighbours 4 O at 1.77–1.89 Å
O ×1 at 0.3539 0.3570 0.1658; neighbours 1 Ru at 1.89 Å, 1 Mg at 2.02 Å, 1 Na at 2.68 Å, 4 K at 2.70–3.43 Å
O ×1 at 0.3566 0.8083 0.1666; neighbours 1 Ru at 1.88 Å, 1 Mg at 2.02 Å, 1 Na at 2.67 Å, 4 K at 2.70–3.41 Å
O ×1 at 0.2298 0.7607 0.5219; neighbours 1 Ru at 1.78 Å, 1 Na at 2.48 Å, 4 K at 2.74–2.98 Å
O ×1 at 0.6714 0.6363 0.8287; neighbours 1 Ru at 1.90 Å, 1 Mg at 2.02 Å, 1 Na at 2.41 Å, 3 K at 2.68–3.24 Å
O ×1 at 0.8304 0.2433 0.4876; neighbours 1 Ru at 1.78 Å, 5 K at 2.65–2.98 Å
O ×1 at 0.6709 0.1926 0.8287; neighbours 1 Ru at 1.90 Å, 1 Mg at 2.02 Å, 1 Na at 2.42 Å, 3 K at 2.68–3.24 Å
O ×1 at 0.1801 0.4142 0.8224; neighbours 1 Ru at 1.75 Å, 1 Mg at 2.21 Å, 1 K at 2.74 Å, 1 Na at 3.02 Å
O ×1 at 0.8639 0.5913 0.1825; neighbours 1 Ru at 1.77 Å, 1 Mg at 2.26 Å, 3 K at 2.69–2.91 Å
Volume 231.0 Å³ per formula unit, formation energy -517 kcal/mol

---

### K3NaMgRu2O8
Space group P1 (No. 1), 15 atoms in the conventional cell
Cell: a = 5.658 Å, b = 6.143 Å, c = 7.631 Å, α = 94.91 °, β = 97.73 °, γ = 115.01 °
K ×1 at 0.6326 0.3418 0.3642; neighbours 7 O at 2.61–3.27 Å
K ×1 at 0.8182 0.8971 0.0547; neighbours 7 O at 2.53–3.15 Å
K ×1 at 0.4244 0.7857 0.6639; neighbours 8 O at 2.69–3.45 Å
Na ×1 at 0.0166 0.9899 0.5333; neighbours 5 O at 2.27–2.40 Å
Mg ×1 at 0.2995 0.3107 0.9090; neighbours 5 O at 2.02–2.09 Å
Ru ×1 at 0.8215 0.4140 0.8128; neighbours 5 O at 1.76–2.20 Å
Ru ×1 at 0.2629 0.6349 0.2121; neighbours 4 O at 1.74–1.94 Å
O ×1 at 0.2050 0.3107 0.1640; neighbours 1 Ru at 1.87 Å, 1 Mg at 2.09 Å, 2 K at 2.53–2.61 Å
O ×1 at 0.5942 0.7931 0.3342; neighbours 1 Ru at 1.78 Å, 1 Na at 2.40 Å, 4 K at 2.61–3.27 Å
O ×1 at 0.0725 0.7450 0.3187; neighbours 1 Ru at 1.74 Å, 1 Na at 2.27 Å, 3 K at 2.76–3.00 Å
O ×1 at 0.8876 0.6607 0.6946; neighbours 1 Ru at 1.76 Å, 1 Na at 2.36 Å, 4 K at 2.84–3.15 Å
O ×1 at 0.9112 0.1617 0.7685; neighbours 1 Ru at 1.84 Å, 1 Mg at 2.08 Å, 1 Na at 2.28 Å, 2 K at 2.70–2.81 Å
O ×1 at 0.4445 0.2361 0.6960; neighbours 1 Ru at 1.97 Å, 1 Mg at 2.02 Å, 1 Na at 2.34 Å, 3 K at 2.71–3.45 Å
O ×1 at 0.6895 0.4188 0.0196; neighbours 1 Ru at 1.84 Å, 1 Mg at 2.05 Å, 2 K at 2.69–2.75 Å
O ×1 at 0.2357 0.6157 0.9544; neighbours 2 Ru at 1.94–2.20 Å, 1 Mg at 2.06 Å, 2 K at 2.69–2.95 Å
Volume 235.1 Å³ per formula unit, formation energy -519 kcal/mol

---

### KNaMg5Si12O30
Space group P-62c (No. 190), 98 atoms in the conventional cell
Cell: a = 10.123 Å, c = 14.256 Å
K ×2 at 0.0000 0.0000 0.0000; neighbours 12 O at 2.96–3.14 Å
Na ×2 at 0.3333 0.6667 0.7500; neighbours 9 O at 2.39–2.98 Å
Mg ×6 at 0.0000 0.5041 0.0000; neighbours 4 O at 1.93–1.96 Å
Mg ×4 at 0.3333 0.6667 0.4965; neighbours 6 O at 2.06–2.10 Å
Si ×12 at 0.1168 0.7648 0.6397; neighbours 4 O at 1.58–1.63 Å
Si ×12 at 0.2401 0.8863 0.1401; neighbours 4 O at 1.58–1.64 Å
O ×12 at 0.0592 0.7755 0.1204; neighbours 2 Si at 1.62 Å, 1 K at 3.14 Å
O ×12 at 0.2134 0.9441 0.6125; neighbours 2 Si at 1.62–1.64 Å, 1 K at 2.96 Å
O ×6 at 0.1473 0.7465 0.7500; neighbours 2 Si at 1.63 Å, 1 Na at 2.39 Å
O ×12 at 0.1589 0.6591 0.5799; neighbours 1 Si at 1.58 Å, 2 Mg at 1.96–2.10 Å, 1 Na at 2.98 Å
O ×6 at 0.2743 0.8838 0.2500; neighbours 2 Si at 1.61 Å
O ×12 at 0.1533 0.4964 0.4236; neighbours 1 Si at 1.58 Å, 2 Mg at 1.93–2.06 Å
Volume 632.6 Å³ per formula unit, formation energy -3569 kcal/mol

---

### KNaSrMg5Si8O24
Space group C2 (No. 5), 80 atoms in the conventional cell
Cell: a = 10.174 Å, b = 18.252 Å, c = 5.199 Å, β = 105.76 °
K ×2 at 0.5000 0.9952 0.0000; neighbours 10 O at 2.66–3.14 Å
Na ×2 at 0.5000 0.7803 0.5000; neighbours 8 O at 2.41–2.76 Å
Sr ×2 at 0.0000 0.7147 0.5000; neighbours 8 O at 2.46–2.68 Å
Mg ×2 at 0.5000 0.6018 0.5000; neighbours 6 O at 1.96–2.12 Å
Mg ×2 at 0.0000 0.9021 0.5000; neighbours 6 O at 1.98–2.12 Å
Mg ×2 at 0.5000 0.6853 0.0000; neighbours 6 O at 1.99–2.18 Å
Mg ×2 at 0.0000 0.8216 0.0000; neighbours 6 O at 2.02–2.11 Å
Mg ×2 at 0.5000 0.5011 0.0000; neighbours 6 O at 2.08–2.23 Å
Si ×4 at 0.2316 0.5840 0.6951; neighbours 4 O at 1.58–1.64 Å
Si ×4 at 0.7287 0.9153 0.6955; neighbours 4 O at 1.60–1.64 Å
Si ×4 at 0.2181 0.6716 0.1834; neighbours 4 O at 1.58–1.69 Å
Si ×4 at 0.7145 0.8295 0.1889; neighbours 4 O at 1.57–1.67 Å
O ×4 at 0.1351 0.7447 0.1880; neighbours 1 Si at 1.58 Å, 1 Mg at 2.02 Å, 1 Sr at 2.46 Å
O ×4 at 0.6409 0.7547 0.2065; neighbours 1 Si at 1.57 Å, 1 Mg at 1.99 Å, 1 Na at 2.41 Å
O ×4 at 0.3806 0.6726 0.2651; neighbours 1 Si at 1.59 Å, 2 Mg at 1.96–2.08 Å, 1 Na at 2.45 Å
O ×4 at 0.8802 0.8286 0.2718; neighbours 1 Si at 1.62 Å, 2 Mg at 1.98–2.11 Å, 1 Sr at 2.54 Å
O ×4 at 0.3927 0.5895 0.7934; neighbours 1 Si at 1.58 Å, 3 Mg at 2.08–2.18 Å
O ×4 at 0.8914 0.9112 0.7931; neighbours 1 Si at 1.60 Å, 3 Mg at 2.10–2.12 Å
O ×4 at 0.1574 0.6308 0.8859; neighbours 2 Si at 1.64–1.68 Å, 1 Sr at 2.68 Å, 1 K at 3.09 Å
O ×4 at 0.6580 0.8695 0.8910; neighbours 2 Si at 1.63–1.67 Å, 1 Na at 2.76 Å, 1 K at 2.94 Å
O ×4 at 0.1664 0.6144 0.3923; neighbours 2 Si at 1.63–1.69 Å, 1 Sr at 2.65 Å, 1 K at 3.14 Å
O ×4 at 0.6660 0.8889 0.3900; neighbours 2 Si at 1.62–1.67 Å, 1 Na at 2.76 Å, 1 K at 2.98 Å
O ×4 at 0.4349 0.5015 0.3770; neighbours 1 O at 1.57 Å, 3 Mg at 1.98–2.23 Å
O ×4 at 0.6776 0.0003 0.7066; neighbours 2 Si at 1.63 Å, 1 K at 2.66 Å
Volume 464.5 Å³ per formula unit, formation energy -2850 kcal/mol